Crystal structure (calculated, from a machine-learned potential, ±0.03 eV/atom)

### KAg2TaSe4
Space group Ama2 (No. 40), 32 atoms in the conventional cell
Cell: a = 7.836 Å, b = 19.583 Å, c = 6.024 Å
K ×4 at 0.7500 0.6819 0.1435
Ta ×4 at 0.7500 0.8836 0.4128
Ag ×4 at 0.5000 0.5000 0.8535
Ag ×4 at 0.7500 0.8799 0.9127
Se ×4 at 0.7500 0.9860 0.6479
Se ×8 at 0.4918 0.8780 0.1878
Se ×4 at 0.2500 0.7197 0.1258
Volume 231.1 Å³ per formula unit, formation energy -0.723 eV/atom